# Crystal structures (calculated, ±5 kJ/mol per atom)

TmLuHg2
Space group Fm-3m (No. 225), 16 atoms in the conventional cell
Cell: a = 7.210 Å
Tm ×4 at 0.5000 0.0000 0.0000; neighbours 8 Hg at 3.12 Å, 6 Lu at 3.60 Å
Lu ×4 at 0.0000 0.0000 0.0000; neighbours 8 Hg at 3.12 Å, 6 Tm at 3.60 Å
Hg ×8 at 0.7500 0.7500 0.7500; neighbours 4 Tm at 3.12 Å, 4 Lu at 3.12 Å
Volume 93.7 Å³ per formula unit, formation energy -243 kJ/mol

Lu2ZnHg
Space group Fm-3m (No. 225), 16 atoms in the conventional cell
Cell: a = 7.080 Å
Lu ×8 at 0.2500 0.7500 0.7500; neighbours 4 Zn at 3.07 Å, 4 Hg at 3.07 Å, 6 Lu at 3.54 Å
Zn ×4 at 0.5000 0.5000 0.0000; neighbours 8 Lu at 3.07 Å
Hg ×4 at 0.5000 0.5000 0.5000; neighbours 8 Lu at 3.07 Å
Volume 88.7 Å³ per formula unit, formation energy -184 kJ/mol

MgHg5
Space group Amm2 (No. 38), 12 atoms in the conventional cell
Cell: a = 5.161 Å, b = 3.389 Å, c = 14.989 Å
Mg ×2 at 0.0000 0.5000 0.7238; neighbours 10 Hg at 2.95–3.20 Å, 2 Mg at 3.39 Å
Hg ×2 at 0.5000 0.0000 0.6673; neighbours 6 Hg at 2.99–3.05 Å, 4 Mg at 3.20 Å
Hg ×2 at 0.5000 0.5000 0.8316; neighbours 8 Hg at 2.99–3.19 Å, 2 Mg at 3.04 Å
Hg ×2 at 0.5000 0.0000 0.9979; neighbours 10 Hg at 3.01–3.23 Å
Hg ×2 at 0.0000 0.0000 0.5611; neighbours 2 Mg at 2.97 Å, 8 Hg at 3.03–3.23 Å
Hg ×2 at 0.0000 0.0000 0.8852; neighbours 2 Mg at 2.95 Å, 8 Hg at 3.08–3.19 Å
Volume 131.1 Å³ per formula unit, formation energy -46 kJ/mol